## Isostructural X2CoSi2, X = Gd, Tb, Dy and Ho, C2/m (No. 12) (computed, from a machine-learned potential, ±5 kJ/mol per atom)

compound,a (Å),b (Å),c (Å),β (°),volume per formula unit (Å³),X–Si distance (Å),formation energy from the elements (kJ/mol)
Gd2CoSi2,10.563,4.145,10.038,119.3,95.8,2.89,-372
Tb2CoSi2,10.460,4.127,9.973,119.2,94.0,2.87,-383
Dy2CoSi2,10.379,4.118,9.914,119.1,92.5,2.86,-390
Ho2CoSi2,10.320,4.108,9.865,119.0,91.4,2.84,-395